Relaxed crystal structures (calculated, from a machine-learned potential, ±1.2 kcal/mol per atom)

Ti2FeRu3Rh2B2
Space group P2/m (No. 10), 20 atoms in the conventional cell
Cell: a = 9.073 Å, b = 2.973 Å, c = 9.151 Å, β = 90.14 °
Ti ×2; neighbours 3 B at 2.49–2.89 Å, 6 Ru at 2.71–2.86 Å, 4 Rh at 2.75–2.93 Å, 2 Ti at 2.97 Å, 2 Fe at 3.31–3.39 Å
Ti ×2; neighbours 3 B at 2.55–2.80 Å, 4 Rh at 2.72–2.80 Å, 6 Ru at 2.73–2.89 Å, 2 Ti at 2.97 Å, 2 Fe at 3.32–3.39 Å
Fe ×1; neighbours 4 Rh at 2.53 Å, 4 Ru at 2.54 Å, 2 Fe at 2.97 Å, 4 Ti at 3.39 Å
Fe ×1; neighbours 8 Ru at 2.53 Å, 2 Fe at 2.97 Å, 4 Ti at 3.31 Å
B ×2; neighbours 4 Ru at 2.14 Å, 2 Rh at 2.20 Å, 3 Ti at 2.49–2.80 Å
B ×2; neighbours 2 Ru at 2.12 Å, 4 Rh at 2.15–2.20 Å, 3 Ti at 2.55–2.89 Å
Ru ×2; neighbours 2 B at 2.15 Å, 2 Fe at 2.53 Å, 1 Rh at 2.68 Å, 4 Ti at 2.71–2.86 Å, 5 Ru at 2.78–2.97 Å
Ru ×2; neighbours 2 B at 2.14 Å, 2 Fe at 2.54 Å, 3 Rh at 2.69–2.91 Å, 4 Ti at 2.75–2.89 Å, 3 Ru at 2.78–2.97 Å
Ru ×2; neighbours 2 B at 2.12 Å, 2 Fe at 2.54 Å, 2 Rh at 2.70–2.76 Å, 4 Ti at 2.73–2.86 Å, 4 Ru at 2.90–2.97 Å
Rh ×1; neighbours 4 B at 2.20 Å, 4 Rh at 2.67–2.97 Å, 2 Ru at 2.70 Å, 4 Ti at 2.75 Å
Rh ×1; neighbours 4 B at 2.20 Å, 4 Ru at 2.68–2.69 Å, 4 Ti at 2.72 Å, 2 Rh at 2.97 Å
Rh ×2; neighbours 2 B at 2.15 Å, 2 Fe at 2.53 Å, 3 Rh at 2.67–2.97 Å, 3 Ru at 2.76–2.91 Å, 4 Ti at 2.80–2.93 Å
Volume 123.4 Å³ per formula unit, formation energy -121 kcal/mol

---

Rb3NaW2O8
Space group P-3m1 (No. 164), 14 atoms in the conventional cell
Cell: a = 6.101 Å, c = 7.862 Å
Rb ×1; neighbours 12 O at 3.02–3.52 Å
Rb ×2; neighbours 10 O at 2.67–3.23 Å
Na ×1; neighbours 6 O at 2.42 Å
W ×2; neighbours 4 O at 1.77–1.78 Å
O ×6; neighbours 1 W at 1.78 Å, 1 Na at 2.42 Å, 4 Rb at 3.02–3.23 Å
O ×2; neighbours 1 W at 1.77 Å, 4 Rb at 2.67–3.52 Å
Volume 253.4 Å³ per formula unit, formation energy -749 kcal/mol
Same arrangement of atoms: K3NaCr2O8, K3NaSe2O8, K3NaS2O8, Ba3CdGe2O8

---

V3H6O10
Space group P4bm (No. 100), 38 atoms in the conventional cell
Cell: a = 8.874 Å, c = 5.281 Å
V ×2; neighbours 5 O at 1.59–1.97 Å
V ×4; neighbours 4 O at 1.67–1.77 Å
H ×4; neighbours 1 O at 1.02 Å
H ×8; neighbours 1 O at 0.97 Å
O ×4; neighbours 2 H at 0.97 Å
O ×2; neighbours 2 V at 1.77 Å
O ×4; neighbours 1 H at 1.02 Å, 1 V at 1.76 Å
O ×8; neighbours 2 V at 1.67–1.97 Å
O ×2; neighbours 1 V at 1.59 Å
Volume 207.9 Å³ per formula unit, formation energy -752 kcal/mol

---

CN2
Space group P-42_1m (No. 113), 6 atoms in the conventional cell
Cell: a = 3.281 Å, c = 4.211 Å
C ×2; neighbours 4 N at 1.46 Å
N ×4; neighbours 1 N at 1.44 Å, 2 C at 1.46 Å
Volume 22.7 Å³ per formula unit, formation energy 48 kcal/mol